Crystal structures (computed, machine-learned potential, ±5 kJ/mol per atom)

SmZnIn
Space group P6_3mc (No. 186), 6 atoms in the conventional cell
Cell: a = 4.641 Å, c = 7.399 Å
Sm ×2 at 0.0000 0.0000 0.0070; neighbours 6 Zn at 3.08–3.46 Å, 6 In at 3.16–3.36 Å, 8 Sm at 3.70–4.64 Å
Zn ×2 at 0.3333 0.6667 0.7111; neighbours 4 In at 2.73–3.18 Å, 6 Sm at 3.08–3.46 Å
In ×2 at 0.3333 0.6667 0.2819; neighbours 4 Zn at 2.73–3.18 Å, 6 Sm at 3.16–3.36 Å
Volume 69.0 Å³ per formula unit, formation energy -170 kJ/mol
Same arrangement of atoms: TbAgPb, CeCuPb, SmCdTl, CeAgSn

Sm2ZnIn
Space group Fm-3m (No. 225), 16 atoms in the conventional cell
Cell: a = 7.423 Å
Sm ×8 at 0.2500 0.7500 0.7500; neighbours 4 In at 3.21 Å, 4 Zn at 3.21 Å, 6 Sm at 3.71 Å
Zn ×4 at 0.5000 0.0000 0.5000; neighbours 8 Sm at 3.21 Å
In ×4 at 0.0000 0.0000 0.5000; neighbours 8 Sm at 3.21 Å
Volume 102.3 Å³ per formula unit, formation energy -187 kJ/mol
Same arrangement of atoms: Sc2PtGa, Gd2AgHg, LiEr2Al, Yb2HgBi

In3Sn
Space group Pm-3m (No. 221), 4 atoms in the conventional cell
Cell: a = 4.686 Å
In ×3 at 0.5000 0.0000 0.0000; neighbours 4 Sn at 3.31 Å, 8 In at 3.31 Å
Sn ×1 at 0.5000 0.5000 0.5000; neighbours 12 In at 3.31 Å
Volume 102.9 Å³ per formula unit, formation energy 8 kJ/mol
Same arrangement of atoms: V3Ag, Yb3Pb, Ni3Pt, Ti3Ag

InSn3
Space group Pm-3m (No. 221), 4 atoms in the conventional cell
Cell: a = 4.714 Å
In ×1 at 0.5000 0.5000 0.5000; neighbours 12 Sn at 3.33 Å
Sn ×3 at 0.0000 0.5000 0.0000; neighbours 4 In at 3.33 Å, 8 Sn at 3.33 Å
Volume 104.7 Å³ per formula unit, formation energy 24 kJ/mol
Same arrangement of atoms: Ac3Ce, Eu3Ti, K3Lu, Pm3Sm